## Relaxed crystal structures (calculated, from a machine-learned potential, ±0.7 kcal/mol per atom)

CsCuInF6
Space group C2/m (No. 12), 36 atoms in the conventional cell
Cell: a = 12.944 Å, b = 7.207 Å, c = 7.770 Å, β = 123.45 °
Cs ×4 at 0.5946 0.0000 0.8445
In ×2 at 0.5000 0.5000 0.5000
In ×2 at 0.0000 0.0000 0.0000
Cu ×4 at 0.2500 0.7500 0.5000
F ×4 at 0.5736 0.5000 0.8145
F ×4 at 0.7008 0.0000 0.4448
F ×8 at 0.8784 0.7929 0.8326
F ×8 at 0.3822 0.7128 0.4516
Volume 151.2 Å³ per formula unit, formation energy -533 kcal/mol

---

CsCuMnF6
Space group Imma (No. 74), 36 atoms in the conventional cell
Cell: a = 6.947 Å, b = 7.681 Å, c = 10.287 Å
Cs ×4 at 0.0000 0.7500 0.6215
Mn ×4 at 0.5000 0.5000 0.5000
Cu ×4 at 0.2500 0.2500 0.7500
F ×4 at 0.5000 0.7500 0.5716
F ×4 at 0.0000 0.2500 0.6826
F ×16 at 0.8082 0.4480 0.8810
Volume 137.2 Å³ per formula unit, formation energy -537 kcal/mol

---

Cs2RbCuF6
Space group Fm-3m (No. 225), 40 atoms in the conventional cell
Cell: a = 9.034 Å
Cs ×8 at 0.2500 0.7500 0.7500
Rb ×4 at 0.0000 0.0000 0.5000
Cu ×4 at 0.5000 0.0000 0.5000
F ×24 at 0.7084 0.0000 0.5000
Volume 184.3 Å³ per formula unit, formation energy -575 kcal/mol

---

Cs2Cu3SnF12
Space group P2_1/c (No. 14), 36 atoms in the conventional cell
Cell: a = 7.884 Å, b = 7.045 Å, c = 12.244 Å, β = 121.64 °
Cs ×4 at 0.3230 0.5023 0.6088
Cu ×2 at 0.0000 0.5000 0.0000
Cu ×4 at 0.9874 0.2281 0.2415
Sn ×2 at 0.5000 0.5000 0.0000
F ×4 at 0.0237 0.2875 0.1034
F ×4 at 0.0863 0.8278 0.6377
F ×4 at 0.0549 0.4729 0.3160
F ×4 at 0.3509 0.7716 0.4097
F ×4 at 0.3295 0.3409 0.8511
F ×4 at 0.3324 0.4532 0.0713
Volume 289.5 Å³ per formula unit, formation energy -1013 kcal/mol

---

Cs2CuTaF6
Space group Fm-3m (No. 225), 40 atoms in the conventional cell
Cell: a = 10.055 Å
Cs ×8 at 0.7500 0.7500 0.7500
Ta ×4 at 0.0000 0.5000 0.0000
Cu ×4 at 0.5000 0.5000 0.0000
F ×24 at 0.8113 0.5000 0.0000
Volume 254.1 Å³ per formula unit, formation energy -578 kcal/mol

---

Cs2Cu3TiF12
Space group P2_1/c (No. 14), 36 atoms in the conventional cell
Cell: a = 7.754 Å, b = 6.985 Å, c = 12.160 Å, β = 122.18 °
Cs ×4 at 0.6594 0.4962 0.3847
Ti ×2 at 0.5000 0.5000 0.0000
Cu ×2 at 0.0000 0.5000 0.0000
Cu ×4 at 0.0147 0.7233 0.2597
F ×4 at 0.1022 0.6678 0.1442
F ×4 at 0.0290 0.2169 0.6038
F ×4 at 0.0658 0.4668 0.3205
F ×4 at 0.6679 0.8547 0.6474
F ×4 at 0.6451 0.2789 0.0835
F ×4 at 0.6668 0.5498 0.9363
Volume 278.8 Å³ per formula unit, formation energy -1110 kcal/mol

## Relaxed crystal structures (±0.03 eV per atom)

Cs2TlCuF6
Space group I4/mmm (No. 139), 20 atoms in the conventional cell
Cell: a = 6.124 Å, c = 9.084 Å
Cs ×4 at 0.5000 0.0000 0.7500; neighbours 12 F at 3.06–3.14 Å
Tl ×2 at 0.5000 0.5000 0.5000; neighbours 6 F at 2.28–2.38 Å
Cu ×2 at 0.5000 0.5000 0.0000; neighbours 6 F at 1.95–2.26 Å
F ×8 at 0.7748 0.2252 0.5000; neighbours 1 Cu at 1.95 Å, 1 Tl at 2.38 Å, 4 Cs at 3.14 Å
F ×4 at 0.5000 0.5000 0.7513; neighbours 1 Cu at 2.26 Å, 1 Tl at 2.28 Å, 4 Cs at 3.06 Å
Volume 170.3 Å³ per formula unit, formation energy -22.81 eV per formula unit

Cs2CuYF6
Space group Fm-3m (No. 225), 40 atoms in the conventional cell
Cell: a = 8.923 Å
Cs ×8 at 0.2500 0.2500 0.7500; neighbours 12 F at 3.16 Å
Y ×4 at 0.5000 0.5000 0.0000; neighbours 6 F at 2.16 Å
Cu ×4 at 0.0000 0.0000 0.5000; neighbours 6 F at 2.30 Å
F ×24 at 0.5000 0.5000 0.7575; neighbours 1 Y at 2.16 Å, 1 Cu at 2.30 Å, 4 Cs at 3.16 Å
Volume 177.6 Å³ per formula unit, formation energy -32.18 eV per formula unit

Cs2Cu3ZrF12
Space group R-3m (No. 166), 54 atoms in the conventional cell
Cell: a = 7.130 Å, c = 20.337 Å
Cs ×6 at 0.3333 0.6667 0.5640; neighbours 15 F at 3.10–3.59 Å
Zr ×3 at 0.0000 0.0000 0.5000; neighbours 6 F at 2.00 Å
Cu ×9 at 0.8333 0.6667 0.6667; neighbours 6 F at 1.89–2.31 Å
F ×18 at 0.8648 0.1352 0.5545; neighbours 1 Zr at 2.00 Å, 1 Cu at 2.31 Å, 3 Cs at 3.43–3.59 Å
F ×18 at 0.5369 0.0738 0.6532; neighbours 2 Cu at 1.89 Å, 2 Cs at 3.10–3.45 Å
Volume 298.5 Å³ per formula unit, formation energy -49.77 eV per formula unit

CsCuFeS2
Space group I-4m2 (No. 119), 10 atoms in the conventional cell
Cell: a = 3.998 Å, c = 13.823 Å
Cs ×2 at 0.5000 0.0000 0.7500; neighbours 8 S at 3.55 Å
Fe ×2 at 0.0000 0.0000 0.5000; neighbours 4 S at 2.39 Å
Cu ×2 at 0.5000 0.5000 0.5000; neighbours 4 S at 2.39 Å
S ×4 at 0.5000 0.0000 0.4059; neighbours 2 Cu at 2.39 Å, 2 Fe at 2.39 Å, 4 Cs at 3.55 Å
Volume 110.5 Å³ per formula unit, formation energy -4.24 eV per formula unit